## Relaxed crystal structures (calculated, from a machine-learned potential, ±0.05 eV per atom)

### Cr7Al45
Space group C2/m (No. 12), 104 atoms in the conventional cell
Cell: a = 20.517 Å, b = 7.545 Å, c = 10.897 Å, β = 107.17 °
Al ×2 at 0.5000 0.0000 0.0000
Al ×4 at 0.8855 0.5000 0.2723
Al ×4 at 0.7076 0.0000 0.9857
Al ×4 at 0.6260 0.0000 0.1343
Al ×4 at 0.9768 0.5000 0.7423
Al ×4 at 0.9196 0.0000 0.0612
Al ×4 at 0.8718 0.0000 0.3876
Al ×4 at 0.9090 0.0000 0.6569
Al ×4 at 0.7760 0.0000 0.5090
Al ×8 at 0.8188 0.8137 0.1463
Al ×8 at 0.9310 0.6821 0.5097
Al ×8 at 0.5351 0.3115 0.7046
Al ×8 at 0.6899 0.6841 0.1190
Al ×8 at 0.9539 0.8041 0.8778
Al ×8 at 0.8347 0.6934 0.6455
Al ×8 at 0.7942 0.6871 0.3670
Cr ×2 at 0.0000 0.0000 0.5000
Cr ×4 at 0.7503 0.0000 0.2609
Cr ×8 at 0.9150 0.6757 0.0829
Volume 805.8 Å³ per formula unit, formation energy -5.82 eV per formula unit

### Cr4Al11
Space group P-1 (No. 2), 15 atoms in the conventional cell
Cell: a = 5.014 Å, b = 5.148 Å, c = 8.974 Å, α = 73.73 °, β = 88.33 °, γ = 79.94 °
Al ×2 at 0.1515 0.3066 0.3738
Al ×2 at 0.8474 0.4579 0.1235
Al ×1 at 0.0000 0.0000 0.0000
Al ×2 at 0.4839 0.0990 0.1270
Al ×2 at 0.4139 0.3481 0.6319
Al ×2 at 0.0641 0.8510 0.3147
Cr ×2 at 0.6684 0.1235 0.4122
Cr ×2 at 0.3374 0.6053 0.1334
Volume 218.9 Å³ per formula unit, formation energy -2.00 eV per formula unit

### Cr5Al8
Space group R3m (No. 160), 78 atoms in the conventional cell
Cell: a = 12.805 Å, c = 7.879 Å
Al ×3 at 0.0000 0.0000 0.3076
Al ×9 at 0.4282 0.2141 0.5697
Al ×9 at 0.8504 0.9252 0.5858
Al ×9 at 0.2340 0.1170 0.3860
Al ×18 at 0.6621 0.9535 0.6686
Cr ×3 at 0.0000 0.0000 0.8378
Cr ×9 at 0.4804 0.7402 0.7334
Cr ×9 at 0.4360 0.2180 0.2291
Cr ×9 at 0.2303 0.1152 0.7500
Volume 186.5 Å³ per formula unit, formation energy -0.39 eV per formula unit

### Cu3AlCr4O12
Space group P1 (No. 1), 20 atoms in the conventional cell
Cell: a = 6.179 Å, b = 6.293 Å, c = 6.305 Å, α = 109.84 °, β = 109.25 °, γ = 108.86 °
Al ×1 at 0.0546 0.1545 0.1395
Cr ×1 at 0.5259 0.5285 0.5238
Cr ×1 at 0.4904 0.9896 0.9907
Cr ×1 at 0.0049 0.9953 0.5092
Cr ×1 at 0.0012 0.5195 0.0003
Cu ×1 at 0.9997 0.5008 0.5015
Cu ×1 at 0.4861 0.4842 0.9928
Cu ×1 at 0.5040 0.9981 0.4980
O ×1 at 0.6913 0.8050 0.5036
O ×1 at 0.2824 0.1657 0.4449
O ×1 at 0.2998 0.8012 0.1156
O ×1 at 0.1130 0.2955 0.7945
O ×1 at 0.1861 0.4973 0.3103
O ×1 at 0.8319 0.1114 0.2831
O ×1 at 0.5088 0.6760 0.8090
O ×1 at 0.8108 0.4946 0.6824
O ×1 at 0.7438 0.1635 0.8930
O ×1 at 0.8643 0.6755 0.1737
O ×1 at 0.1848 0.8739 0.6795
O ×1 at 0.4163 0.2700 0.1550
Volume 189.8 Å³ per formula unit, formation energy -34.32 eV per formula unit

### CuAl2Cr3S8
Space group R3m (No. 160), 42 atoms in the conventional cell
Cell: a = 6.986 Å, c = 17.173 Å
Al ×3 at 0.3333 0.6667 0.6608
Al ×3 at 0.0000 0.0000 0.3753
Cr ×9 at 0.4949 0.9897 0.5015
Cu ×3 at 0.0000 0.0000 0.6258
S ×9 at 0.8226 0.6452 0.4188
S ×3 at 0.6667 0.3333 0.5765
S ×9 at 0.1769 0.3539 0.5808
S ×3 at 0.3333 0.6667 0.4251
Volume 242.0 Å³ per formula unit, formation energy -14.93 eV per formula unit

### CuAlCr4S8
Space group F-43m (No. 216), 56 atoms in the conventional cell
Cell: a = 9.886 Å
Al ×4 at 0.2500 0.2500 0.2500
Cr ×16 at 0.8711 0.1289 0.1289
Cu ×4 at 0.0000 0.0000 0.5000
S ×16 at 0.1330 0.8670 0.3670
S ×16 at 0.6176 0.8824 0.3824
Volume 241.6 Å³ per formula unit, formation energy -13.98 eV per formula unit